## Relaxed crystal structures (calculated, machine-learned potential, ±0.05 eV per atom)

Mg14MnSn
Space group P-6m2 (No. 187), 16 atoms in the conventional cell
Cell: a = 6.309 Å, c = 10.195 Å
Mg ×3 at 0.6667 0.8333 0.0000
Mg ×3 at 0.6652 0.8326 0.5000
Mg ×6 at 0.8314 0.1686 0.2459
Mg ×2 at 0.3333 0.6667 0.2495
Mn ×1 at 0.6667 0.3333 0.0000
Sn ×1 at 0.6667 0.3333 0.5000
Volume 351.4 Å³ per formula unit, formation energy -0.01 eV per formula unit

FeOF
Space group Pm (No. 6), 18 atoms in the conventional cell
Cell: a = 4.661 Å, b = 3.035 Å, c = 13.848 Å, β = 90.58 °
Fe ×1 at 0.9939 0.5000 0.9995
Fe ×1 at 0.9826 0.5000 0.6691
Fe ×1 at 0.9826 0.5000 0.3334
Fe ×1 at 0.4934 0.0000 0.8074
Fe ×1 at 0.5542 0.0000 0.5017
Fe ×1 at 0.4941 0.0000 0.1937
O ×1 at 0.8188 0.0000 0.7342
O ×1 at 0.7988 0.0000 0.3967
O ×1 at 0.7027 0.5000 0.2255
O ×1 at 0.7081 0.5000 0.5674
O ×1 at 0.3005 0.5000 0.7658
O ×1 at 0.1878 0.0000 0.2722
F ×1 at 0.7953 0.0000 0.0602
F ×1 at 0.6892 0.5000 0.9030
F ×1 at 0.3038 0.5000 0.4401
F ×1 at 0.2942 0.5000 0.0955
F ×1 at 0.1914 0.0000 0.9346
F ×1 at 0.2085 0.0000 0.5999
Volume 32.7 Å³ per formula unit, formation energy -6.10 eV per formula unit

CsB6I6
Space group R-3 (No. 148), 156 atoms in the conventional cell
Cell: a = 10.323 Å, c = 50.113 Å
Cs ×6 at 0.0000 0.0000 0.2114
Cs ×6 at 0.3333 0.6667 0.2925
B ×18 at 0.2559 0.7020 0.1935
B ×18 at 0.4887 0.2911 0.3269
B ×18 at 0.5821 0.2231 0.3064
B ×18 at 0.1505 0.5410 0.1731
I ×18 at 0.6131 0.5279 0.2721
I ×18 at 0.4110 0.9206 0.1053
I ×18 at 0.9736 0.7370 0.3170
I ×18 at 0.9201 0.3800 0.1824
Volume 385.4 Å³ per formula unit, formation energy -6.65 eV per formula unit